## Relaxed crystal structures (computed, from a machine-learned potential, ±0.05 eV per atom)

SnSO4
Space group P-1 (No. 2), 12 atoms in the conventional cell
Cell: a = 4.801 Å, b = 4.975 Å, c = 7.260 Å, α = 82.97 °, β = 80.77 °, γ = 88.28 °
Sn ×2 at 0.7347 0.6908 0.2976; neighbours 5 O at 2.16–2.87 Å
S ×2 at 0.7569 0.8124 0.8063; neighbours 4 O at 1.46–1.48 Å
O ×2 at 0.4661 0.8207 0.7685; neighbours 1 S at 1.46 Å, 2 Sn at 2.61–2.87 Å
O ×2 at 0.7715 0.6843 0.9976; neighbours 1 S at 1.47 Å, 1 Sn at 2.16 Å
O ×2 at 0.9358 0.6540 0.6721; neighbours 1 S at 1.48 Å, 1 Sn at 2.31 Å
O ×2 at 0.1410 0.9050 0.2184; neighbours 1 S at 1.48 Å, 1 Sn at 2.21 Å
Volume 84.9 Å³ per formula unit, formation energy -9.31 eV per formula unit

ZrH12N5F4
Space group P4/ncc (No. 130), 88 atoms in the conventional cell, origin choice 2
Cell: a = 8.697 Å, c = 10.470 Å
Zr ×4 at 0.2500 0.7500 0.2500; neighbours 4 F at 2.04 Å, 4 N at 2.40 Å
H ×16 at 0.0031 0.5434 0.3557; neighbours 1 N at 1.02 Å
H ×16 at 0.9370 0.7161 0.3242; neighbours 1 N at 1.01 Å
H ×16 at 0.0351 0.6840 0.4560; neighbours 1 N at 1.02 Å
N ×16 at 0.0275 0.6578 0.3612; neighbours 3 H at 1.01 Å, 1 Zr at 2.40 Å
N ×4 at 0.2500 0.2500 0.3971
F ×16 at 0.1750 0.9226 0.3661; neighbours 1 Zr at 2.04 Å
Volume 198.0 Å³ per formula unit, formation energy -20.83 eV per formula unit
Same arrangement of atoms: CeH12N5F4, UH12N5F4

---

## Relaxed crystal structure (±1.2 kcal/mol per atom)

### Cu3As
Space group P-3c1 (No. 165), 24 atoms in the conventional cell
Cell: a = 7.049 Å, c = 7.398 Å
Cu ×2 at 0.0000 0.0000 0.0000; neighbours 6 Cu at 2.61 Å, 6 As at 2.87 Å
Cu ×4 at 0.3333 0.6667 0.1648; neighbours 3 As at 2.51 Å, 9 Cu at 2.67–2.71 Å
Cu ×12 at 0.6732 0.0591 0.0828; neighbours 4 As at 2.43–2.94 Å, 8 Cu at 2.47–2.82 Å
As ×6 at 0.3113 0.0000 0.2500; neighbours 12 Cu at 2.43–2.94 Å
Volume 53.1 Å³ per formula unit, formation energy -1 kcal/mol
Same arrangement of atoms: Cu3P